## Crystal structures (calculated, ±0.05 eV per atom)

### Mg2LaNi
Space group Cmcm (No. 63), 16 atoms in the conventional cell
Cell: a = 4.221 Å, b = 10.231 Å, c = 8.268 Å
La ×4 at 0.5000 0.0589 0.7500
Mg ×8 at 0.0000 0.1550 0.0555
Ni ×4 at 0.5000 0.2261 0.2500
Volume 89.3 Å³ per formula unit, formation energy −0.88 eV per formula unit

---

### TbSb3
Space group P1 (No. 1), 4 atoms in the conventional cell
Cell: a = 4.518 Å, b = 5.211 Å, c = 5.513 Å, α = 109.05 °, β = 104.86 °, γ = 102.14 °
Tb ×1 at 0.9099 0.1627 0.0164
Sb ×1 at 0.5115 0.5780 0.9809
Sb ×1 at 0.0876 0.6954 0.5836
Sb ×1 at 0.4910 0.0639 0.4190
Volume 112.3 Å³ per formula unit, formation energy −2.36 eV per formula unit

---

### Mn2Al4Si5O18
Space group Cccm (No. 66), 116 atoms in the conventional cell
Cell: a = 9.855 Å, b = 17.380 Å, c = 9.277 Å
Mn ×8 at 0.5000 0.3373 0.7500
Al ×8 at 0.8057 0.0479 0.5000
Al ×8 at 0.2500 0.2500 0.7500
Si ×8 at 0.7318 0.1350 0.0000
Si ×8 at 0.9189 0.3113 0.5000
Si ×4 at 0.5000 0.5000 0.7500
O ×8 at 0.4250 0.1621 0.5000
O ×8 at 0.6862 0.1196 0.5000
O ×8 at 0.2518 0.0449 0.5000
O ×16 at 0.8034 0.1736 0.8583
O ×16 at 0.4140 0.4404 0.8491
O ×16 at 0.6058 0.2430 0.3585
Volume 397.2 Å³ per formula unit, formation energy −91.30 eV per formula unit

---

### KCrS2O8
Space group C2/m (No. 12), 24 atoms in the conventional cell
Cell: a = 7.990 Å, b = 5.114 Å, c = 7.744 Å, β = 95.45 °
K ×2 at 0.5000 0.5000 0.0000
Cr ×2 at 0.5000 0.5000 0.5000
S ×4 at 0.3741 0.0000 0.6998
O ×4 at 0.3132 0.0000 0.8687
O ×8 at 0.4813 0.7650 0.6824
O ×4 at 0.2425 0.0000 0.5540
Volume 157.5 Å³ per formula unit, formation energy −23.17 eV per formula unit

---

## Crystal structure (±3 kJ/mol per atom)

MgRh2Nb2O8
Space group P1 (No. 1), 13 atoms in the conventional cell
Cell: a = 5.786 Å, b = 5.800 Å, c = 6.061 Å, α = 110.26 °, β = 98.93 °, γ = 118.22 °
Mg ×1; neighbours 6 O at 2.01–2.24 Å
Nb ×1; neighbours 5 O at 1.83–2.04 Å, 1 Rh at 2.84 Å
Nb ×1; neighbours 6 O at 1.86–2.36 Å, 1 Rh at 2.77 Å
Rh ×1; neighbours 6 O at 2.05–2.45 Å, 1 Nb at 2.84 Å
Rh ×1; neighbours 6 O at 1.99–2.35 Å, 1 Nb at 2.77 Å
O ×1; neighbours 2 Nb at 1.83–2.36 Å, 1 Mg at 2.24 Å, 1 Rh at 2.27 Å
O ×1; neighbours 1 Nb at 1.98 Å, 2 Rh at 2.02–2.45 Å, 1 Mg at 2.03 Å
O ×1; neighbours 1 Mg at 2.01 Å, 2 Nb at 2.03–2.23 Å, 1 Rh at 2.12 Å
O ×1; neighbours 1 Nb at 1.88 Å, 2 Rh at 1.99–2.05 Å
O ×1; neighbours 1 Nb at 1.94 Å, 2 Rh at 2.09 Å, 1 Mg at 2.12 Å
O ×1; neighbours 2 Nb at 1.96–2.04 Å, 1 Rh at 2.08 Å
O ×1; neighbours 1 Nb at 1.90 Å, 1 Mg at 2.01 Å, 1 Rh at 2.09 Å
O ×1; neighbours 1 Nb at 1.86 Å, 1 Mg at 2.11 Å, 2 Rh at 2.31–2.35 Å
Volume 155.1 Å³ per formula unit, formation energy -2502 kJ/mol